## Relaxed crystal structures (calculated, ±0.05 eV/atom)

Lu2CoRh
Space group Fm-3m (No. 225), 16 atoms in the conventional cell
Cell: a = 6.592 Å
Lu ×8 at 0.2500 0.7500 0.2500; neighbours 4 Rh at 2.85 Å, 4 Co at 2.85 Å, 18 Lu at 3.30–4.66 Å
Co ×4 at 0.0000 0.0000 0.0000; neighbours 8 Lu at 2.85 Å, 6 Rh at 3.30 Å
Rh ×4 at 0.0000 0.0000 0.5000; neighbours 8 Lu at 2.85 Å, 6 Co at 3.30 Å
Volume 71.6 Å³ per formula unit, formation energy -0.608 eV/atom
Same arrangement of atoms: Tm2OsIr

---

Tm2RuAg
Space group Fm-3m (No. 225), 16 atoms in the conventional cell
Cell: a = 6.857 Å
Tm ×8 at 0.7500 0.2500 0.7500; neighbours 4 Ru at 2.97 Å, 4 Ag at 2.97 Å, 6 Tm at 3.43 Å
Ag ×4 at 0.5000 0.5000 0.5000; neighbours 8 Tm at 2.97 Å, 6 Ru at 3.43 Å
Ru ×4 at 0.0000 0.0000 0.0000; neighbours 8 Tm at 2.97 Å, 6 Ag at 3.43 Å
Volume 80.6 Å³ per formula unit, formation energy -0.367 eV/atom
Same arrangement of atoms: V2MnOs, Zr2TcCd, YbCe2In, Sc2OsGa

---

Rb4C
Space group Immm (No. 71), 10 atoms in the conventional cell
Cell: a = 4.119 Å, b = 9.639 Å, c = 13.628 Å
Rb ×4 at 0.5000 0.2509 0.5000; neighbours 2 C at 3.16 Å, 10 Rb at 3.67–5.13 Å
Rb ×4 at 0.0000 0.0000 0.2041; neighbours 2 C at 3.46 Å, 12 Rb at 3.67–5.39 Å
C ×2 at 0.0000 0.5000 0.5000; neighbours 8 Rb at 3.16–3.46 Å
Volume 270.5 Å³ per formula unit, formation energy 0.884 eV/atom

---

ZrCl
Space group P-3m1 (No. 164), 4 atoms in the conventional cell
Cell: a = 3.319 Å, c = 9.137 Å
Zr ×2 at 0.6667 0.3333 0.6364; neighbours 3 Cl at 2.62 Å
Cl ×2 at 0.6667 0.3333 0.1676; neighbours 3 Zr at 2.62 Å
Volume 43.6 Å³ per formula unit, formation energy -1.426 eV/atom
Same arrangement of atoms: ZrBr, GdBr, YI

---

Na5Li3Ti5O14
Space group P1 (No. 1), 27 atoms in the conventional cell
Cell: a = 5.161 Å, b = 6.954 Å, c = 8.120 Å, α = 90.31 °, β = 101.27 °, γ = 97.37 °
Na ×1 at 0.5145 0.9987 0.4970; neighbours 6 O at 2.26–2.43 Å
Na ×1 at 0.9113 0.8448 0.3460; neighbours 6 O at 2.26–2.46 Å
Na ×1 at 0.6485 0.3082 0.8132; neighbours 6 O at 2.24–2.47 Å
Na ×1 at 0.0738 0.1351 0.6407; neighbours 6 O at 2.25–2.35 Å
Na ×1 at 0.3558 0.7100 0.2111; neighbours 6 O at 2.24–2.40 Å
Li ×1 at 0.1785 0.4663 0.9173; neighbours 4 O at 2.05–2.17 Å
Li ×1 at 0.8564 0.7089 0.7132; neighbours 6 O at 2.05–2.23 Å
Li ×1 at 0.5691 0.1521 0.1407; neighbours 6 O at 2.02–2.26 Å
Ti ×1 at 0.0142 0.9884 0.9941; neighbours 6 O at 1.87–2.08 Å
Ti ×1 at 0.4524 0.8579 0.8672; neighbours 6 O at 1.85–2.14 Å
Ti ×1 at 0.2757 0.5775 0.5841; neighbours 6 O at 1.84–2.14 Å
Ti ×1 at 0.6992 0.4264 0.4257; neighbours 6 O at 1.88–2.10 Å
Ti ×1 at 0.1272 0.2799 0.2679; neighbours 6 O at 1.82–2.25 Å
O ×1 at 0.1261 0.7502 0.9524; neighbours 2 Ti at 1.87–2.00 Å, 2 Li at 2.05–2.15 Å, 1 Na at 2.24 Å
O ×1 at 0.7524 0.9807 0.7811; neighbours 2 Ti at 1.92–1.97 Å, 1 Li at 2.13 Å, 3 Na at 2.34–2.43 Å
O ×1 at 0.2075 0.8266 0.6202; neighbours 2 Ti at 1.84–2.14 Å, 1 Li at 2.16 Å, 3 Na at 2.26–2.46 Å
O ×1 at 0.4872 0.5934 0.8036; neighbours 2 Ti at 1.89–1.95 Å, 2 Li at 2.10–2.23 Å, 1 Na at 2.24 Å
O ×1 at 0.9695 0.4479 0.6568; neighbours 2 Ti at 1.91–2.10 Å, 2 Li at 2.05–2.17 Å, 2 Na at 2.32–2.39 Å
O ×1 at 0.3104 0.1005 0.9007; neighbours 2 Ti at 1.92–1.96 Å, 1 Li at 2.14 Å, 2 Na at 2.25–2.34 Å
O ×1 at 0.5991 0.6723 0.4790; neighbours 2 Ti at 1.92–2.06 Å, 1 Li at 2.09 Å, 3 Na at 2.32–2.37 Å
O ×1 at 0.0397 0.5357 0.3515; neighbours 3 Ti at 2.03 Å, 2 Na at 2.33–2.38 Å
O ×1 at 0.6823 0.8818 0.0739; neighbours 2 Ti at 1.85–2.00 Å, 1 Li at 2.14 Å, 2 Na at 2.33–2.40 Å
O ×1 at 0.4027 0.3109 0.5201; neighbours 3 Ti at 1.93–2.25 Å, 3 Na at 2.33–2.47 Å
O ×1 at 0.8333 0.1784 0.3757; neighbours 2 Ti at 1.95–2.01 Å, 1 Li at 2.11 Å, 3 Na at 2.31–2.42 Å
O ×1 at 0.4625 0.4032 0.2161; neighbours 2 Ti at 1.88–1.95 Å, 1 Li at 2.02 Å, 1 Na at 2.27 Å
O ×1 at 0.9467 0.2676 0.0514; neighbours 2 Ti at 1.82–2.08 Å, 2 Li at 2.15–2.26 Å, 1 Na at 2.27 Å
O ×1 at 0.2184 0.0249 0.2282; neighbours 2 Ti at 1.93–1.98 Å, 1 Li at 2.16 Å, 3 Na at 2.26–2.43 Å
Volume 283.3 Å³ per formula unit, formation energy -2.809 eV/atom

---

LiZn4Sn4O8
Space group P1 (No. 1), 17 atoms in the conventional cell
Cell: a = 3.320 Å, b = 7.727 Å, c = 9.858 Å, α = 89.83 °, β = 82.08 °, γ = 83.45 °
Li ×1 at 0.7964 0.6616 0.6229; neighbours 2 O at 1.86–1.89 Å
Zn ×1 at 0.6534 0.0474 0.3100; neighbours 4 O at 1.96–2.01 Å
Zn ×1 at 0.3707 0.9656 0.7156; neighbours 4 O at 1.95–2.07 Å
Zn ×1 at 0.2696 0.8134 0.1038; neighbours 4 O at 1.94–2.02 Å
Zn ×1 at 0.7548 0.2212 0.9240; neighbours 4 O at 1.96–2.08 Å
Sn ×1 at 0.8892 0.2897 0.5731; neighbours 3 O at 2.08–2.13 Å
Sn ×1 at 0.0949 0.3693 0.1720; neighbours 4 O at 2.10–2.55 Å
Sn ×1 at 0.9355 0.6394 0.8783; neighbours 4 O at 2.06–2.42 Å
Sn ×1 at 0.3518 0.6729 0.4007; neighbours 2 O at 2.10–2.19 Å
O ×1 at 0.2805 0.7717 0.6023; neighbours 2 Li at 1.86–1.89 Å, 1 Zn at 1.95 Å, 1 Sn at 2.10 Å
O ×1 at 0.2098 0.3601 0.9576; neighbours 2 Zn at 1.98–2.01 Å, 2 Sn at 2.10–2.42 Å
O ×1 at 0.8130 0.6658 0.0880; neighbours 2 Zn at 2.01 Å, 2 Sn at 2.06–2.55 Å
O ×1 at 0.4666 0.1535 0.4936; neighbours 1 Zn at 1.98 Å, 2 Sn at 2.08–2.13 Å
O ×1 at 0.8245 0.1154 0.7401; neighbours 3 Zn at 1.96–2.04 Å, 1 Sn at 2.13 Å
O ×1 at 0.6881 0.1819 0.1345; neighbours 2 Zn at 2.01–2.08 Å, 2 Sn at 2.16–2.29 Å
O ×1 at 0.2031 0.9116 0.2881; neighbours 3 Zn at 1.94–1.98 Å, 1 Sn at 2.19 Å
O ×1 at 0.3307 0.8347 0.8994; neighbours 2 Zn at 2.01–2.07 Å, 2 Sn at 2.14–2.36 Å
Volume 248.8 Å³ per formula unit, formation energy -1.444 eV/atom

---

BaCuYMoO5
Space group P4mm (No. 99), 9 atoms in the conventional cell
Cell: a = 3.951 Å, c = 7.444 Å
Ba ×1 at 0.0000 0.0000 0.9822; neighbours 12 O at 2.81–3.10 Å
Y ×1 at 0.0000 0.0000 0.4429; neighbours 8 O at 2.32–2.56 Å
Cu ×1 at 0.5000 0.5000 0.2624; neighbours 5 O at 1.98–2.39 Å
Mo ×1 at 0.5000 0.5000 0.6758; neighbours 5 O at 1.97 Å
O ×2 at 0.0000 0.5000 0.6620; neighbours 2 Mo at 1.98 Å, 2 Y at 2.56 Å, 2 Ba at 3.10 Å
O ×2 at 0.0000 0.5000 0.2798; neighbours 2 Cu at 1.98 Å, 2 Y at 2.32 Å, 2 Ba at 2.97 Å
O ×1 at 0.5000 0.5000 0.9409; neighbours 1 Mo at 1.97 Å, 1 Cu at 2.39 Å, 4 Ba at 2.81 Å
Volume 116.2 Å³ per formula unit, formation energy -2.393 eV/atom

---

Ni7In3
Space group P-1 (No. 2), 40 atoms in the conventional cell
Cell: a = 6.510 Å, b = 8.839 Å, c = 9.710 Å, α = 106.88 °, β = 97.22 °, γ = 90.22 °
In ×2 at 0.3234 0.8375 0.3942; neighbours 11 Ni at 2.53–2.88 Å, 3 In at 3.17–3.49 Å
In ×2 at 0.0644 0.7105 0.0131; neighbours 11 Ni at 2.50–2.85 Å, 3 In at 3.14–3.43 Å
In ×2 at 0.7865 0.5282 0.5552; neighbours 11 Ni at 2.53–2.93 Å, 3 In at 3.09–3.49 Å
In ×2 at 0.4769 0.3658 0.1283; neighbours 11 Ni at 2.54–2.91 Å, 2 In at 3.28–3.43 Å
In ×2 at 0.6198 0.9969 0.8654; neighbours 11 Ni at 2.54–2.97 Å, 4 In at 3.14–3.32 Å
In ×2 at 0.8473 0.7332 0.3124; neighbours 11 Ni at 2.53–2.83 Å, 3 In at 3.17–3.42 Å
Ni ×2 at 0.8579 0.7642 0.7851; neighbours 9 Ni at 2.50–2.96 Å, 4 In at 2.57–2.79 Å
Ni ×2 at 0.0286 0.9797 0.2491; neighbours 8 Ni at 2.42–2.59 Å, 4 In at 2.70–2.82 Å
Ni ×2 at 0.7535 0.5437 0.0611; neighbours 5 In at 2.50–2.66 Å, 6 Ni at 2.51–2.75 Å
Ni ×2 at 0.5264 0.5894 0.3640; neighbours 5 In at 2.53–2.62 Å, 6 Ni at 2.56–2.72 Å
Ni ×2 at 0.4402 0.7117 0.6338; neighbours 8 Ni at 2.40–2.89 Å, 5 In at 2.59–2.97 Å
Ni ×2 at 0.8494 0.4255 0.2764; neighbours 7 Ni at 2.45–2.65 Å, 5 In at 2.63–2.85 Å
Ni ×2 at 0.6670 0.9996 0.3374; neighbours 9 Ni at 2.52–2.98 Å, 4 In at 2.54–2.85 Å
Ni ×2 at 0.7255 0.8527 0.0775; neighbours 7 Ni at 2.45–2.96 Å, 5 In at 2.56–2.81 Å
Ni ×1 at 0.0000 0.0000 0.5000; neighbours 8 Ni at 2.42–2.55 Å, 4 In at 2.63–2.69 Å
Ni ×2 at 0.1493 0.5444 0.1990; neighbours 6 Ni at 2.51–2.78 Å, 6 In at 2.63–2.86 Å
Ni ×2 at 0.9310 0.2341 0.4178; neighbours 8 Ni at 2.45–2.56 Å, 4 In at 2.72–2.81 Å
Ni ×2 at 0.4498 0.6999 0.1476; neighbours 6 Ni at 2.51–2.98 Å, 6 In at 2.59–2.91 Å
Ni ×2 at 0.7575 0.1442 0.1627; neighbours 8 Ni at 2.45–2.57 Å, 4 In at 2.70–2.83 Å
Ni ×1 at 0.0000 0.0000 0.0000; neighbours 8 Ni at 2.46–2.56 Å, 4 In at 2.63 Å
Ni ×2 at 0.7019 0.8552 0.5627; neighbours 8 Ni at 2.40–2.87 Å, 5 In at 2.64–2.96 Å
Volume 132.5 Å³ per formula unit, formation energy -0.158 eV/atom